Crystal structures (computed, machine-learned potential, ±0.7 kcal/mol per atom)

### MgCu2Pd2O4
Space group P-1 (No. 2), 9 atoms in the conventional cell
Cell: a = 5.602 Å, b = 5.652 Å, c = 5.832 Å, α = 118.42 °, β = 117.70 °, γ = 90.00 °
Mg ×1 at 0.0000 0.0000 0.0000
Cu ×1 at 0.5000 0.5000 0.5000
Cu ×1 at 0.0000 0.5000 0.0000
Pd ×1 at 0.5000 0.5000 0.0000
Pd ×1 at 0.0000 0.5000 0.5000
O ×2 at 0.7788 0.2778 0.0348
O ×2 at 0.2772 0.3031 0.0829
Volume 137.9 Å³ per formula unit, formation energy -175 kcal/mol

### MgCu2Pd2O4
Space group P-1 (No. 2), 9 atoms in the conventional cell
Cell: a = 5.580 Å, b = 5.633 Å, c = 5.728 Å, α = 116.88 °, β = 117.05 °, γ = 90.10 °
Mg ×1 at 0.5000 0.0000 0.0000
Cu ×1 at 0.0000 0.5000 0.5000
Cu ×1 at 0.0000 0.5000 0.0000
Pd ×1 at 0.5000 0.5000 0.0000
Pd ×1 at 0.5000 0.5000 0.5000
O ×2 at 0.7343 0.7269 0.9613
O ×2 at 0.2097 0.7029 0.9148
Volume 138.0 Å³ per formula unit, formation energy -173 kcal/mol


Crystal structures (±3 kJ/mol per atom)

MgCuPdO2
Space group P2/m (No. 10), 5 atoms in the conventional cell
Cell: a = 4.791 Å, b = 2.948 Å, c = 5.521 Å, β = 109.03 °
Mg ×1 at 0.5000 0.0000 0.0000
Cu ×1 at 0.5000 0.5000 0.5000
Pd ×1 at 0.0000 0.0000 0.5000
O ×2 at 0.3276 0.5000 0.7535
Volume 73.7 Å³ per formula unit, formation energy -544 kJ/mol

MgCuPr2O4
Space group I-4m2 (No. 119), 16 atoms in the conventional cell
Cell: a = 3.358 Å, c = 20.761 Å
Pr ×4 at 0.5000 0.5000 0.3792
Mg ×2 at 0.0000 0.5000 0.2500
Cu ×2 at 0.5000 0.5000 0.0000
O ×4 at 0.5000 0.5000 0.1918
O ×4 at 0.5000 0.0000 0.0549
Volume 117.1 Å³ per formula unit, formation energy -1773 kJ/mol

MgCu2Pr4O8
Space group P1 (No. 1), 15 atoms in the conventional cell
Cell: a = 3.764 Å, b = 6.854 Å, c = 8.938 Å, α = 75.25 °, β = 89.01 °, γ = 89.28 °
Pr ×1 at 0.0126 0.6037 0.6787
Pr ×1 at 0.0185 0.3836 0.3360
Pr ×1 at 0.5254 0.8892 0.3261
Pr ×1 at 0.5137 0.0871 0.6889
Mg ×1 at 0.0261 0.8188 0.0440
Cu ×1 at 0.2273 0.2215 0.9967
Cu ×1 at 0.5364 0.5330 0.9887
O ×1 at 0.0270 0.6788 0.3994
O ×1 at 0.0101 0.2947 0.6022
O ×1 at 0.5132 0.7994 0.5961
O ×1 at 0.5209 0.1985 0.3920
O ×1 at 0.5440 0.6786 0.1329
O ×1 at 0.0120 0.8849 0.8227
O ×1 at 0.0285 0.0340 0.1565
O ×1 at 0.4843 0.3943 0.8392
Volume 222.9 Å³ per formula unit, formation energy -4279 kJ/mol

MgCuPtO2
Space group Pmm2 (No. 25), 5 atoms in the conventional cell
Cell: a = 2.744 Å, b = 2.810 Å, c = 7.671 Å
Mg ×1 at 0.0000 0.5000 0.2467
Cu ×1 at 0.0000 0.0000 0.5564
Pt ×1 at 0.5000 0.5000 0.9298
O ×1 at 0.5000 0.0000 0.7314
O ×1 at 0.5000 0.0000 0.3483
Volume 59.1 Å³ per formula unit, formation energy -415 kJ/mol